## Crystal structures (computed, ±0.04 eV per atom)

### Cs2Nb6UCl15O3
Space group P-31c (No. 163), 54 atoms in the conventional cell
Cell: a = 9.157 Å, c = 16.911 Å
Cs ×4 at 0.3333 0.6667 0.9514
U ×2 at 0.3333 0.6667 0.2500
Nb ×12 at 0.1796 0.1951 0.3184
Cl ×12 at 0.3996 0.4764 0.3832
Cl ×6 at 0.5760 0.7880 0.7500
Cl ×12 at 0.7798 0.7961 0.9153
O ×6 at 0.8150 0.1850 0.7500
Volume 614.0 Å³ per formula unit, formation energy -53.67 eV per formula unit
Same arrangement of atoms: Cs2LaTa6Br15O3

---

### Cs2PbNb6Cl18
Space group R-3 (No. 148), 81 atoms in the conventional cell
Cell: a = 9.419 Å, c = 26.032 Å
Cs ×6 at 0.6667 0.3333 0.0564
Nb ×18 at 0.1395 0.6323 0.2123
Pb ×3 at 0.6667 0.3333 0.3333
Cl ×18 at 0.1885 0.2523 0.1660
Cl ×18 at 0.1452 0.4386 0.2745
Cl ×18 at 0.8993 0.5965 0.2699
Volume 666.8 Å³ per formula unit, formation energy -43.95 eV per formula unit
Same arrangement of atoms: K2MnNb6Cl18, Tl2Nb6VCl18

---

### Cs5Nb2S4Cl9
Space group Immm (No. 71), 40 atoms in the conventional cell
Cell: a = 7.120 Å, b = 10.257 Å, c = 16.237 Å
Cs ×8 at 0.5000 0.7797 0.1637
Cs ×2 at 0.0000 0.0000 0.0000
Nb ×4 at 0.5000 0.0000 0.5896
S ×8 at 0.7523 0.5977 0.0000
Cl ×8 at 0.2585 0.0000 0.7035
Cl ×8 at 0.0000 0.2544 0.8703
Cl ×2 at 0.5000 0.0000 0.0000
Volume 592.9 Å³ per formula unit, formation energy -35.78 eV per formula unit

---

### CsNb3VCl11
Space group Pnma (No. 62), 64 atoms in the conventional cell
Cell: a = 12.801 Å, b = 6.816 Å, c = 17.107 Å
Cs ×4 at 0.9976 0.2500 0.2579
Nb ×8 at 0.7474 0.4568 0.5125
Nb ×4 at 0.6867 0.2500 0.6465
V ×4 at 0.6776 0.2500 0.8369
Cl ×4 at 0.8278 0.2500 0.9287
Cl ×4 at 0.8619 0.2500 0.5905
Cl ×8 at 0.7547 0.4916 0.7456
Cl ×8 at 0.6014 0.9962 0.9217
Cl ×4 at 0.5315 0.2500 0.7441
Cl ×8 at 0.5819 0.4973 0.5809
Cl ×4 at 0.1569 0.2500 0.0817
Cl ×4 at 0.6762 0.2500 0.0847
Volume 373.2 Å³ per formula unit, formation energy -26.62 eV per formula unit

---

### CsNdCl4O4
Space group P2_12_12 (No. 18), 20 atoms in the conventional cell
Cell: a = 6.693 Å, b = 7.607 Å, c = 8.742 Å
Cs ×2 at 0.0000 0.5000 0.5820
Nd ×2 at 0.5000 0.5000 0.9655
Cl ×4 at 0.2854 0.8588 0.7881
Cl ×4 at 0.2758 0.7445 0.1536
O ×4 at 0.3016 0.6411 0.7943
O ×4 at 0.5075 0.4208 0.4993
Volume 222.5 Å³ per formula unit, formation energy -14.05 eV per formula unit

---

### Cs2RbNdCl6
Space group Fm-3m (No. 225), 40 atoms in the conventional cell
Cell: a = 11.447 Å
Cs ×8 at 0.2500 0.7500 0.2500
Rb ×4 at 0.5000 0.0000 0.0000
Nd ×4 at 0.5000 0.5000 0.0000
Cl ×24 at 0.2347 0.0000 0.0000
Volume 374.9 Å³ per formula unit, formation energy -24.40 eV per formula unit
Same arrangement of atoms: Eu2YWO6, Pb2ScNbO6, K2TlHgCl6, Cs2KGaBr6

---

## Crystal structure (±0.7 kcal/mol per atom)

### CsClO3
Space group R3m (No. 160), 15 atoms in the conventional cell
Cell: a = 6.338 Å, c = 8.076 Å
Cs ×3 at 0.6667 0.3333 0.3789; neighbours 12 O at 3.17–3.47 Å, 8 Cl at 3.75–4.33 Å
Cl ×3 at 0.6667 0.3333 0.8434; neighbours 3 O at 1.49 Å, 8 Cs at 3.75–4.33 Å
O ×9 at 0.4161 0.2080 0.7736; neighbours 1 Cl at 1.49 Å, 4 Cs at 3.17–3.47 Å
Volume 93.6 Å³ per formula unit, formation energy -101 kcal/mol